Relaxed crystal structures (calculated, ±0.05 eV per atom)

### BaFe3P3O12
Space group Imma (No. 74), 76 atoms in the conventional cell
Cell: a = 10.521 Å, b = 13.400 Å, c = 6.601 Å
Ba ×4 at 0.5000 0.2500 0.3922; neighbours 8 O at 2.71–2.77 Å
Fe ×4 at 0.0000 0.0000 0.5000; neighbours 6 O at 1.99–2.10 Å
Fe ×8 at 0.7500 0.8679 0.2500; neighbours 6 O at 2.11–2.12 Å
P ×8 at 0.7500 0.0717 0.2500; neighbours 4 O at 1.52–1.57 Å
P ×4 at 0.5000 0.2500 0.8984; neighbours 4 O at 1.53–1.54 Å
O ×8 at 0.3823 0.2500 0.7588; neighbours 1 P at 1.54 Å, 2 Fe at 2.11 Å, 1 Ba at 2.72 Å
O ×8 at 0.5000 0.6559 0.9711; neighbours 1 P at 1.53 Å, 1 Fe at 2.10 Å, 1 Ba at 2.71 Å
O ×16 at 0.8621 0.9980 0.2938; neighbours 1 P at 1.57 Å, 2 Fe at 1.99–2.12 Å
O ×16 at 0.7164 0.1345 0.4341; neighbours 1 P at 1.52 Å, 1 Fe at 2.12 Å, 1 Ba at 2.77 Å
Volume 232.7 Å³ per formula unit, formation energy -46.95 eV per formula unit

### LiWP4O12
Space group P2_1 (No. 4), 36 atoms in the conventional cell
Cell: a = 6.767 Å, b = 8.675 Å, c = 7.222 Å, β = 96.14 °
Li ×2 at 0.7207 0.5340 0.8320; neighbours 4 O at 1.83–2.18 Å
P ×2 at 0.9481 0.8634 0.8850; neighbours 4 O at 1.46–1.62 Å
P ×2 at 0.9258 0.1649 0.4302; neighbours 4 O at 1.49–1.59 Å
P ×2 at 0.5712 0.0184 0.8787; neighbours 4 O at 1.48–1.58 Å
P ×2 at 0.5785 0.3646 0.4619; neighbours 4 O at 1.46–1.60 Å
W ×2 at 0.7404 0.8184 0.2430; neighbours 6 O at 2.07–2.17 Å
O ×2 at 0.9985 0.8016 0.6902; neighbours 2 P at 1.58 Å
O ×2 at 0.0472 0.1721 0.6142; neighbours 1 P at 1.49 Å, 1 W at 2.10 Å
O ×2 at 0.8254 0.7446 0.9749; neighbours 1 P at 1.51 Å, 1 W at 2.17 Å, 1 Li at 2.18 Å
O ×2 at 0.9168 0.0179 0.3238; neighbours 1 P at 1.49 Å, 1 W at 2.15 Å
O ×2 at 0.7919 0.0005 0.8271; neighbours 2 P at 1.58–1.62 Å
O ×2 at 0.8731 0.4225 0.0086; neighbours 1 P at 1.46 Å, 1 Li at 1.83 Å
O ×2 at 0.7022 0.2087 0.4568; neighbours 2 P at 1.59 Å
O ×2 at 0.6844 0.4844 0.5753; neighbours 1 P at 1.46 Å, 1 Li at 1.89 Å
O ×2 at 0.5575 0.9793 0.0798; neighbours 1 P at 1.50 Å, 1 Li at 2.11 Å, 1 W at 2.14 Å
O ×2 at 0.6289 0.8281 0.4983; neighbours 1 P at 1.50 Å, 1 W at 2.07 Å
O ×2 at 0.4431 0.8964 0.7577; neighbours 2 P at 1.57–1.60 Å
O ×2 at 0.5042 0.1756 0.8234; neighbours 1 P at 1.48 Å, 1 W at 2.08 Å
Volume 210.8 Å³ per formula unit, formation energy -40.67 eV per formula unit

### CeY4Rh5
Space group P4/mmm (No. 123), 10 atoms in the conventional cell
Cell: a = 3.398 Å, c = 17.247 Å
Ce ×1 at 0.0000 0.0000 0.0000; neighbours 8 Rh at 3.00 Å, 8 Ce at 3.40–4.81 Å, 10 Y at 3.50–4.88 Å
Y ×2 at 0.0000 0.0000 0.2032; neighbours 8 Rh at 2.95 Å, 5 Y at 3.40 Å, 5 Ce at 3.50–4.88 Å
Y ×2 at 0.0000 0.0000 0.4011; neighbours 8 Rh at 2.95 Å, 6 Y at 3.40 Å
Rh ×2 at 0.5000 0.5000 0.1038; neighbours 4 Y at 2.95 Å, 4 Ce at 3.00 Å, 5 Rh at 3.40–3.42 Å
Rh ×2 at 0.5000 0.5000 0.3021; neighbours 8 Y at 2.95 Å, 6 Rh at 3.40–3.42 Å
Rh ×1 at 0.5000 0.5000 0.5000; neighbours 8 Y at 2.95 Å, 6 Rh at 3.40 Å
Volume 199.1 Å³ per formula unit, formation energy -8.12 eV per formula unit

### Tb4Te3N2
Space group Pnna (No. 52), 36 atoms in the conventional cell
Cell: a = 7.241 Å, b = 11.568 Å, c = 10.970 Å
Tb ×8 at 0.6626 0.8459 0.3848; neighbours 2 N at 2.23–2.27 Å, 5 Te at 3.04–3.95 Å
Tb ×8 at 0.9782 0.5898 0.3225; neighbours 2 N at 2.24 Å, 4 Te at 3.07–3.28 Å
Te ×4 at 0.7500 0.5000 0.8901; neighbours 6 Tb at 3.11–3.48 Å
Te ×8 at 0.8681 0.6614 0.5817; neighbours 6 Tb at 3.04–3.95 Å
N ×4 at 0.7500 0.5000 0.2231; neighbours 4 Tb at 2.23 Å
N ×4 at 0.8436 0.7500 0.2500; neighbours 4 Tb at 2.24–2.27 Å
Volume 229.7 Å³ per formula unit, formation energy -15.64 eV per formula unit